# Crystal structure (calculated, from a machine-learned potential, ±0.03 eV per atom)

### LiMn2P2O8
Space group Pc (No. 7), 26 atoms in the conventional cell
Cell: a = 5.216 Å, b = 5.947 Å, c = 10.499 Å, β = 118.65 °
Li ×2 at 0.1857 0.8735 0.5560; neighbours 4 O at 1.84–2.04 Å
Mn ×2 at 0.1006 0.3780 0.3335; neighbours 6 O at 2.10–2.32 Å
Mn ×2 at 0.8146 0.8510 0.1402; neighbours 6 O at 1.95–2.30 Å
P ×2 at 0.3707 0.3906 0.6363; neighbours 4 O at 1.51–1.57 Å
P ×2 at 0.6362 0.9018 0.8672; neighbours 4 O at 1.51–1.56 Å
O ×2 at 0.7129 0.3977 0.7305; neighbours 1 P at 1.57 Å, 2 Mn at 1.96–2.22 Å
O ×2 at 0.8049 0.9230 0.7803; neighbours 1 P at 1.55 Å, 2 Mn at 2.01–2.25 Å
O ×2 at 0.3234 0.1722 0.5475; neighbours 1 P at 1.55 Å, 1 Li at 1.93 Å, 2 Mn at 2.27–2.32 Å
O ×2 at 0.2627 0.5819 0.5280; neighbours 1 P at 1.51 Å, 1 Li at 1.84 Å, 1 Mn at 2.17 Å
O ×2 at 0.7550 0.0768 0.9940; neighbours 1 P at 1.56 Å, 1 Mn at 1.95 Å, 1 Li at 2.04 Å
O ×2 at 0.7300 0.6862 0.9624; neighbours 1 P at 1.55 Å, 1 Mn at 1.96 Å
O ×2 at 0.2220 0.3749 0.7303; neighbours 1 P at 1.52 Å, 2 Mn at 2.10–2.30 Å
O ×2 at 0.3100 0.8943 0.7665; neighbours 1 P at 1.51 Å, 1 Li at 1.99 Å, 1 Mn at 2.25 Å
Volume 142.9 Å³ per formula unit, formation energy -31.18 eV per formula unit

---

### LiMn2P2O8
Space group P1 (No. 1), 39 atoms in the conventional cell
Cell: a = 7.553 Å, b = 8.564 Å, c = 8.770 Å, α = 65.68 °, β = 89.39 °, γ = 78.57 °
Li ×1 at 0.9135 0.6639 0.3157; neighbours 4 O at 1.89–2.13 Å
Li ×1 at 0.0961 0.7523 0.9383; neighbours 4 O at 1.91–2.24 Å
Li ×1 at 0.6920 0.3503 0.9295; neighbours 4 O at 1.90–2.08 Å
Mn ×1 at 0.7332 0.9526 0.9560; neighbours 5 O at 1.87–2.01 Å, 2 Mn at 2.72–2.78 Å
Mn ×1 at 0.2775 0.2018 0.8291; neighbours 5 O at 2.06–2.47 Å
Mn ×1 at 0.9395 0.0040 0.1772; neighbours 5 O at 1.63–2.26 Å, 1 Mn at 2.72 Å
Mn ×1 at 0.5221 0.1839 0.2333; neighbours 4 O at 2.03–2.15 Å
Mn ×1 at 0.7183 0.1134 0.6070; neighbours 4 O at 1.70–2.05 Å, 1 Mn at 2.78 Å
Mn ×1 at 0.4176 0.9194 0.6724; neighbours 6 O at 2.06–2.37 Å
P ×1 at 0.3362 0.5777 0.6380; neighbours 4 O at 1.47–1.60 Å
P ×1 at 0.4105 0.4492 0.3705; neighbours 3 O at 1.60–1.63 Å
P ×1 at 0.0979 0.3363 0.0927; neighbours 4 O at 1.46–1.64 Å
P ×1 at 0.5152 0.6310 0.0476; neighbours 4 O at 1.50–1.60 Å
P ×1 at 0.7225 0.4840 0.5796; neighbours 3 O at 1.49–1.86 Å
P ×1 at 0.9706 0.2306 0.4335; neighbours 3 O at 1.48–1.68 Å
O ×1 at 0.0235 0.1577 0.9535; neighbours 1 O at 1.49 Å, 2 Mn at 2.04–2.22 Å
O ×1 at 0.9697 0.3374 0.9462; neighbours 1 O at 1.49 Å, 1 P at 1.61 Å, 1 Li at 2.08 Å
O ×1 at 0.6983 0.1014 0.0835; neighbours 3 Mn at 1.89–2.09 Å, 1 Li at 1.99 Å
O ×1 at 0.3041 0.7686 0.5866; neighbours 1 P at 1.47 Å, 1 Mn at 2.06 Å
O ×1 at 0.2324 0.4660 0.7691; neighbours 1 P at 1.49 Å, 1 Mn at 2.06 Å
O ×1 at 0.5446 0.4902 0.7012; neighbours 2 P at 1.60–1.71 Å, 1 Li at 2.06 Å
O ×1 at 0.0855 0.5145 0.0761; neighbours 1 P at 1.46 Å, 1 Li at 1.91 Å
O ×1 at 0.7019 0.6656 0.4479; neighbours 1 P at 1.49 Å, 1 Li at 1.97 Å
O ×1 at 0.9837 0.8634 0.3729; neighbours 1 Mn at 1.63 Å, 1 Li at 2.13 Å
O ×1 at 0.2976 0.5413 0.4783; neighbours 2 P at 1.60 Å
O ×1 at 0.6761 0.7148 0.0208; neighbours 1 P at 1.50 Å, 1 Mn at 2.01 Å
O ×1 at 0.3623 0.7409 0.9129; neighbours 1 P at 1.52 Å, 1 Li at 2.01 Å, 1 Mn at 2.13 Å
O ×1 at 0.9923 0.2174 0.2485; neighbours 2 P at 1.64–1.68 Å, 1 Mn at 2.26 Å
O ×1 at 0.2797 0.2179 0.1038; neighbours 1 P at 1.51 Å, 2 Mn at 2.07–2.47 Å
O ×1 at 0.1773 0.0916 0.6855; neighbours 1 O at 1.49 Å, 2 Mn at 2.08–2.13 Å
O ×1 at 0.5843 0.0537 0.4846; neighbours 3 Mn at 1.77–2.14 Å
O ×1 at 0.6057 0.3751 0.4792; neighbours 2 P at 1.63–1.86 Å, 1 Mn at 2.05 Å
O ×1 at 0.5686 0.4387 0.0761; neighbours 1 P at 1.53 Å, 1 Li at 1.90 Å, 1 Mn at 2.15 Å
O ×1 at 0.9596 0.4175 0.3980; neighbours 1 P at 1.48 Å, 1 Li at 1.89 Å
O ×1 at 0.9495 0.8421 0.0916; neighbours 2 Mn at 1.82–1.87 Å, 2 Li at 1.99–2.03 Å
O ×1 at 0.8652 0.9482 0.7605; neighbours 2 Mn at 1.70–1.98 Å, 1 Li at 2.24 Å
O ×1 at 0.1765 0.1264 0.5047; neighbours 1 O at 1.49 Å, 1 P at 1.62 Å, 1 Mn at 2.29 Å
O ×1 at 0.4369 0.6287 0.2191; neighbours 2 P at 1.60 Å
O ×1 at 0.5409 0.0871 0.7849; neighbours 4 Mn at 1.91–2.37 Å
Volume 168.4 Å³ per formula unit, formation energy -24.34 eV per formula unit